Polymorphs of MgCu4Al2O8 (calculated, ±7 meV/atom)

A) Cm, 148.3 Å³ per formula unit, relative energy 0 meV/atom
   Mg: 5 O at 1.92–2.18 Å
   Al: 6 O at 1.82–2.15 Å
   Cu: 3 to 6 O at 1.77–2.47 Å, 0 to 1 Cu at 2.38 Å
   O: 1 to 2 Al at 1.82–2.15 Å, 2 to 3 Cu at 1.77–2.47 Å, 0 to 1 Mg at 1.92–2.18 Å
B) P-1, 149.4 Å³ per formula unit, relative energy 7 meV/atom
   Mg: 6 O at 2.04–2.11 Å
   Al: 4 O at 1.74–1.84 Å
   Cu: 4 to 6 O at 1.89–2.36 Å
   O: 1 Al at 1.74–1.84 Å, 2 to 3 Cu at 1.89–2.36 Å, 0 to 1 Mg at 2.04–2.11 Å

* * *

Polymorphs of MgCu2Al4O8 (±2 kcal/mol)

1) P1, 152.8 Å³ per formula unit, energy above the lowest 11.0 kcal/mol; a = 5.442 Å, b = 5.499 Å, c = 6.454 Å, α = 75.4 °, β = 65.7 °, γ = 60.4 °
   Mg: 5 O at 1.98–2.52 Å
   Al: 5 O at 1.76–1.96 Å
   Cu: 3 to 4 O at 1.96–2.34 Å
   O: 2 to 3 Al at 1.76–1.96 Å, 0 to 2 Cu at 1.96–2.34 Å, 0 to 1 Mg at 1.98–2.52 Å

2) Imm2, 146.5 Å³ per formula unit, energy above the lowest 26.0 kcal/mol; a = 5.622 Å, b = 5.735 Å, c = 9.085 Å
   Mg: 4 O at 1.91–2.08 Å
   Al: 5 to 6 O at 1.82–2.11 Å
   Cu: 4 O at 1.88–2.14 Å
   O: 2 to 3 Al at 1.82–2.11 Å, 0 to 2 Cu at 1.88–2.14 Å, 0 to 1 Mg at 1.91–2.08 Å

3) P1, 168.4 Å³ per formula unit, energy above the lowest 0.0 kcal/mol; a = 5.856 Å, b = 5.906 Å, c = 6.216 Å, α = 109.8 °, β = 103.5 °, γ = 113.2 °
   Mg: 4 O at 1.97 Å
   Al: 4 O at 1.74–1.85 Å
   Cu: 2 to 3 O at 1.83–2.19 Å
   O: 2 Al at 1.74–1.85 Å, 0 to 1 Cu at 1.83–2.19 Å, 0 to 1 Mg at 1.97 Å

4) P1, 171.5 Å³ per formula unit, energy above the lowest 0.3 kcal/mol; a = 6.038 Å, b = 6.055 Å, c = 6.107 Å, α = 110.1 °, β = 103.9 °, γ = 114.1 °
   Mg: 4 O at 1.98 Å
   Al: 4 O at 1.75–1.81 Å
   Cu: 2 O at 1.84–1.85 Å
   O: 2 Al at 1.75–1.81 Å, 0 to 1 Cu at 1.84–1.85 Å, 0 to 1 Mg at 1.98 Å

* * *

Polymorphs of LiCu2Al2O6 (±7 meV/atom)

a) P3m1, 106.6 Å³ per formula unit, energy above the lowest 44 meV/atom; a = 3.001 Å, c = 13.667 Å
   Li: 4 O at 1.84–2.14 Å
   Al: 6 O at 1.91–2.06 Å
   Cu: 4 to 5 O at 1.74–2.07 Å
   O: 0 to 3 Al at 1.91–2.06 Å, 0 to 3 Cu at 1.74–2.07 Å, 0 to 3 Li at 1.84–2.14 Å

b) Cm, 101.6 Å³ per formula unit, energy above the lowest 0 meV/atom; a = 5.132 Å, b = 3.037 Å, c = 13.049 Å, β = 92.7 °
   Li: 6 O at 2.11–2.27 Å
   Al: 6 O at 1.91–2.00 Å
   Cu: 4 to 5 O at 1.73–2.02 Å
   O: 0 to 3 Cu at 1.73–2.02 Å, 0 to 3 Al at 1.91–2.00 Å, 0 to 3 Li at 2.11–2.27 Å

* * *

Polymorphs of CuAlO3

1) R-3, 44.5 Å³ per formula unit, energy above the lowest 18 meV/atom; a = 4.841 Å, c = 13.148 Å
   Al: 6 O at 1.85–1.95 Å
   Cu: 6 O at 1.95–2.00 Å
   O: 2 Al at 1.85–1.95 Å, 2 Cu at 1.95–2.00 Å
2) P1, 46.2 Å³ per formula unit, energy above the lowest 64 meV/atom; a = 5.185 Å, b = 5.674 Å, c = 10.364 Å, α = 89.6 °, β = 90.0 °, γ = 65.3 °
   Al: 6 O at 1.84–2.20 Å
   Cu: 5 O at 1.79–2.42 Å
   O: 1 to 3 Cu at 1.79–2.42 Å, 1 to 3 Al at 1.84–2.20 Å
3) C2/m, 47.2 Å³ per formula unit, energy above the lowest 110 meV/atom; a = 9.609 Å, b = 4.762 Å, c = 4.611 Å, β = 116.5 °
   Al: 6 O at 1.84–1.95 Å
   Cu: 4 O at 1.84–1.94 Å
   O: 0 to 2 Cu at 1.84–1.94 Å, 2 Al at 1.84–1.95 Å
4) P6_3/mmc, 46.7 Å³ per formula unit, energy above the lowest 171 meV/atom; a = 3.125 Å, c = 11.049 Å
   Al: 6 O at 2.00 Å
   Cu: 5 O at 1.80–1.90 Å
   O: 1 to 3 Cu at 1.80–1.90 Å, 0 to 3 Al at 2.00 Å
5) Cm, 52.8 Å³ per formula unit, energy above the lowest 115 meV/atom; a = 9.105 Å, b = 3.715 Å, c = 3.125 Å, β = 92.8 °
   Al: 5 O at 1.74–1.88 Å
   Cu: 6 O at 1.82–2.43 Å
   O: 2 Cu at 1.82–2.43 Å, 1 to 2 Al at 1.74–1.88 Å
6) P2_1/c, 47.1 Å³ per formula unit, energy above the lowest 0 meV/atom; a = 4.625 Å, b = 6.670 Å, c = 6.121 Å, β = 94.4 °
   Al: 5 O at 1.82–1.90 Å
   Cu: 4 O at 1.81–1.87 Å
   O: 1 to 2 Cu at 1.81–1.87 Å, 1 to 2 Al at 1.82–1.90 Å

* * *

Polymorphs of CuAl3 (±3 kJ/mol)

a) Pm-3m, 59.9 Å³ per formula unit, relative energy 24.2 kJ/mol
   Al: 4 Cu at 2.77 Å, 8 Al at 2.77 Å
   Cu: 12 Al at 2.77 Å

b) P4/mmm, 59.3 Å³ per formula unit, relative energy 0.0 kJ/mol
   Al: 12 Al at 2.79–2.88 Å
   Al: 4 Cu at 2.61 Å, 8 Al at 2.79–2.88 Å
   Cu: 8 Al at 2.61 Å, 4 Cu at 2.79 Å

* * *

Polymorphs of CuAlS2 (±0.6 kcal/mol)

a) I-42d, 73.4 Å³ per formula unit, energy above the lowest 0.0 kcal/mol
   Al: 4 S at 2.25 Å
   Cu: 4 S at 2.32 Å
   S: 2 Al at 2.25 Å, 2 Cu at 2.32 Å

b) Fm-3m, 58.6 Å³ per formula unit, energy above the lowest 93.1 kcal/mol
   Al: 8 S at 2.67 Å
   Cu: 8 S at 2.67 Å
   S: 4 Al at 2.67 Å, 4 Cu at 2.67 Å

c) R3m, 65.7 Å³ per formula unit, energy above the lowest 10.6 kcal/mol
   Al: 6 S at 2.36–2.50 Å
   Cu: 4 S at 2.22–2.38 Å
   S: 1 Cu at 2.22 Å, 3 Al at 2.36 Å
   S: 3 Cu at 2.38 Å, 3 Al at 2.50 Å